Crystal structures (calculated, machine-learned potential, ±5 kJ/mol per atom)

Li4Co7O2F14
Space group P-1 (No. 2), 27 atoms in the conventional cell
Cell: a = 4.972 Å, b = 5.878 Å, c = 10.302 Å, α = 92.68 °, β = 90.54 °, γ = 90.82 °
Li ×2 at 0.5463 0.2253 0.0795; neighbours 4 F at 1.80–1.96 Å
Li ×2 at 0.0301 0.7384 0.4078; neighbours 1 O at 1.81 Å, 3 F at 1.89–1.91 Å
Co ×1 at 0.0000 0.5000 0.0000; neighbours 6 F at 2.00–2.11 Å
Co ×2 at 0.5047 0.7375 0.2406; neighbours 1 O at 1.94 Å, 5 F at 1.99–2.23 Å
Co ×2 at 0.9903 0.2270 0.2591; neighbours 6 F at 2.01–2.16 Å
Co ×1 at 0.5000 0.0000 0.5000; neighbours 2 O at 1.92 Å, 4 F at 2.17–2.21 Å
Co ×1 at 0.5000 0.5000 0.5000; neighbours 2 O at 1.92 Å, 4 F at 2.17–2.19 Å
O ×2 at 0.6669 0.7450 0.4122; neighbours 1 Li at 1.81 Å, 3 Co at 1.92–1.94 Å
F ×2 at 0.2924 0.7132 0.0760; neighbours 1 Li at 1.85 Å, 2 Co at 1.99–2.03 Å
F ×2 at 0.1871 0.2523 0.0905; neighbours 1 Li at 1.80 Å, 2 Co at 2.00 Å
F ×2 at 0.7086 0.0141 0.1780; neighbours 1 Li at 1.83 Å, 2 Co at 2.01–2.04 Å
F ×2 at 0.7536 0.4767 0.1646; neighbours 1 Li at 1.96 Å, 3 Co at 2.11–2.16 Å
F ×2 at 0.2278 0.4907 0.3312; neighbours 1 Li at 1.91 Å, 3 Co at 2.04–2.23 Å
F ×2 at 0.2210 0.9761 0.3311; neighbours 1 Li at 1.89 Å, 3 Co at 2.04–2.21 Å
F ×2 at 0.7841 0.2480 0.4298; neighbours 1 Li at 1.90 Å, 3 Co at 2.04–2.17 Å
Volume 300.7 Å³ per formula unit, formation energy -6139 kJ/mol

Ca2Pb
Space group Fm-3m (No. 225), 12 atoms in the conventional cell
Cell: a = 7.533 Å
Ca ×8 at 0.7500 0.7500 0.2500; neighbours 4 Pb at 3.26 Å, 6 Ca at 3.77 Å
Pb ×4 at 0.0000 0.5000 0.0000; neighbours 8 Ca at 3.26 Å
Volume 106.9 Å³ per formula unit, formation energy -183 kJ/mol
Same arrangement of atoms: Sr2Rh, Mg2Ni, Rb2Pd, Be2C

Gd2Fe5Si8
Space group P-3m1 (No. 164), 15 atoms in the conventional cell
Cell: a = 3.878 Å, c = 16.273 Å
Gd ×2 at 0.3333 0.6667 0.2444; neighbours 8 Si at 2.89–3.31 Å, 6 Fe at 3.25–3.42 Å, 6 Gd at 3.88 Å
Fe ×2 at 0.3333 0.6667 0.5966; neighbours 7 Si at 2.35–2.42 Å, 3 Fe at 2.74 Å, 3 Gd at 3.42 Å
Fe ×2 at 0.6667 0.3333 0.0997; neighbours 7 Si at 2.29–2.42 Å, 3 Gd at 3.25 Å
Fe ×1 at 0.0000 0.0000 0.5000; neighbours 8 Si at 2.33–2.39 Å, 6 Fe at 2.74 Å
Si ×2 at 0.3333 0.6667 0.4481; neighbours 7 Fe at 2.35–2.42 Å, 1 Gd at 3.31 Å
Si ×2 at 0.6667 0.3333 0.9575; neighbours 4 Fe at 2.31–2.42 Å, 6 Si at 2.63 Å, 1 Gd at 3.29 Å
Si ×2 at 0.0000 0.0000 0.6430; neighbours 4 Fe at 2.33–2.36 Å, 3 Gd at 2.89 Å
Si ×2 at 0.0000 0.0000 0.1277; neighbours 3 Fe at 2.29 Å, 3 Si at 2.63 Å, 3 Gd at 2.94 Å
Volume 212.0 Å³ per formula unit, formation energy -668 kJ/mol

WCoSi
Space group Amm2 (No. 38), 24 atoms in the conventional cell
Cell: a = 7.509 Å, b = 4.820 Å, c = 8.077 Å
Co ×2 at 0.5000 0.0000 0.8335; neighbours 2 Si at 2.25 Å, 4 Co at 2.27–2.43 Å, 6 W at 2.69–2.77 Å
Co ×4 at 0.5000 0.2394 0.5909; neighbours 2 Si at 2.25 Å, 4 Co at 2.27–2.51 Å, 6 W at 2.68–2.74 Å
Co ×2 at 0.0000 0.0000 0.1452; neighbours 6 Si at 2.29–2.38 Å, 6 W at 2.80–2.85 Å
Si ×4 at 0.0000 0.7584 0.4022; neighbours 2 Co at 2.32–2.38 Å, 4 Si at 2.33–2.52 Å, 6 W at 2.68–2.82 Å
Si ×4 at 0.2677 0.0000 0.0103; neighbours 4 Co at 2.25–2.29 Å, 2 Si at 2.52 Å, 6 W at 2.69–2.83 Å
W ×4 at 0.8111 0.0000 0.6672; neighbours 7 Si at 2.68–2.83 Å, 5 Co at 2.68–2.80 Å, 4 W at 2.81–2.95 Å
W ×4 at 0.6828 0.0000 0.3400; neighbours 5 Si at 2.69–2.80 Å, 7 Co at 2.71–2.85 Å, 4 W at 2.75–2.95 Å
Volume 36.5 Å³ per formula unit, formation energy -75 kJ/mol